Crystal structure (computed, machine-learned potential, ±3 kJ/mol per atom)

CrVO3
Space group P1 (No. 1), 20 atoms in the conventional cell
Cell: a = 4.972 Å, b = 5.392 Å, c = 8.623 Å, α = 74.48 °, β = 89.95 °, γ = 62.58 °
V ×1 at 0.2759 0.4506 0.4257; neighbours 6 O at 1.96–2.06 Å, 1 V at 2.73 Å
V ×1 at 0.4773 0.0483 0.8272; neighbours 6 O at 1.96–2.05 Å, 1 Cr at 2.69 Å
V ×1 at 0.9753 0.0485 0.3235; neighbours 6 O at 1.96–2.06 Å, 1 V at 2.73 Å
V ×1 at 0.7241 0.5505 0.5745; neighbours 6 O at 1.96–2.06 Å, 1 Cr at 2.71 Å
Cr ×1 at 0.7703 0.4586 0.9234; neighbours 6 O at 1.96–2.02 Å, 1 V at 2.69 Å
Cr ×1 at 0.0230 0.9560 0.6759; neighbours 6 O at 1.96–2.02 Å, 1 V at 2.71 Å
Cr ×1 at 0.5207 0.9566 0.1719; neighbours 6 O at 1.96–2.02 Å
Cr ×1 at 0.2290 0.5420 0.0764; neighbours 6 O at 1.97–2.01 Å
O ×1 at 0.2249 0.2481 0.2765; neighbours 2 V at 1.96–1.98 Å, 2 Cr at 2.01 Å
O ×1 at 0.7247 0.2497 0.7790; neighbours 2 V at 1.96–2.05 Å, 2 Cr at 1.96–2.02 Å
O ×1 at 0.1813 0.2472 0.6256; neighbours 3 V at 1.96–2.06 Å, 1 Cr at 2.01 Å
O ×1 at 0.3203 0.7482 0.8759; neighbours 3 Cr at 1.96–2.01 Å, 1 V at 2.05 Å
O ×1 at 0.7791 0.7467 0.0291; neighbours 3 Cr at 1.96–2.02 Å, 1 V at 2.04 Å
O ×1 at 0.2760 0.7518 0.5297; neighbours 3 V at 1.96–2.06 Å, 1 Cr at 1.96 Å
O ×1 at 0.7241 0.2447 0.4738; neighbours 3 V at 1.96–2.06 Å, 1 Cr at 2.02 Å
O ×1 at 0.2183 0.2527 0.9731; neighbours 3 Cr at 1.96–2.02 Å, 1 V at 1.97 Å
O ×1 at 0.6770 0.2518 0.1218; neighbours 3 Cr at 1.96–2.02 Å, 1 V at 1.98 Å
O ×1 at 0.8178 0.7507 0.3718; neighbours 1 Cr at 1.96 Å, 3 V at 1.97–2.06 Å
O ×1 at 0.2799 0.7482 0.2219; neighbours 2 Cr at 1.97 Å, 2 V at 2.05 Å
O ×1 at 0.7811 0.7491 0.7231; neighbours 2 Cr at 1.96–2.02 Å, 2 V at 1.97–2.05 Å
Volume 48.9 Å³ per formula unit, formation energy -1182 kJ/mol

Crystal structures (±0.7 kcal/mol per atom)

CrV3O10
Space group I-42m (No. 121), 56 atoms in the conventional cell
Cell: a = 9.193 Å, c = 8.238 Å
V ×8 at 0.7569 0.2431 0.0709; neighbours 6 O at 1.59–2.53 Å
V ×4 at 0.5000 0.0000 0.0000; neighbours 4 O at 1.72 Å
Cr ×2 at 0.0000 0.0000 0.0000; neighbours 4 O at 1.74 Å
Cr ×2 at 0.0000 0.0000 0.5000; neighbours 4 O at 1.65 Å
O ×8 at 0.2437 0.7563 0.8777; neighbours 2 V at 1.59–2.53 Å
O ×8 at 0.8912 0.8912 0.8777; neighbours 1 Cr at 1.74 Å, 1 V at 1.80 Å
O ×8 at 0.3960 0.3960 0.8849; neighbours 1 Cr at 1.65 Å, 1 V at 2.02 Å
O ×16 at 0.3938 0.8889 0.1180; neighbours 2 V at 1.72–1.88 Å
Volume 174.1 Å³ per formula unit, formation energy -681 kcal/mol

CrV5O12
Space group C2 (No. 5), 36 atoms in the conventional cell
Cell: a = 10.208 Å, b = 8.963 Å, c = 5.415 Å, β = 110.89 °
V ×2 at 0.5000 0.5727 0.0000; neighbours 6 O at 1.91–2.05 Å
V ×4 at 0.2935 0.0957 0.4734; neighbours 4 O at 1.67–1.77 Å
V ×4 at 0.2823 0.8828 0.9313; neighbours 5 O at 1.66–2.16 Å
Cr ×2 at 0.5000 0.4171 0.5000; neighbours 6 O at 1.96–2.02 Å
O ×4 at 0.1139 0.0731 0.3978; neighbours 2 V at 1.74–2.05 Å, 1 Cr at 2.02 Å
O ×4 at 0.3343 0.2859 0.4489; neighbours 2 V at 1.77–2.16 Å, 1 Cr at 2.00 Å
O ×4 at 0.0986 0.9237 0.8840; neighbours 2 V at 1.84–1.91 Å, 1 Cr at 1.96 Å
O ×4 at 0.3416 0.9952 0.2597; neighbours 2 V at 1.67–1.94 Å
O ×4 at 0.3687 0.0229 0.7810; neighbours 2 V at 1.70–1.88 Å
O ×4 at 0.3703 0.7258 0.0415; neighbours 2 V at 1.66–1.97 Å
Volume 231.4 Å³ per formula unit, formation energy -981 kcal/mol

CrVO3
Space group P-1 (No. 2), 20 atoms in the conventional cell
Cell: a = 4.975 Å, b = 5.386 Å, c = 8.621 Å, α = 74.49 °, β = 90.00 °, γ = 62.65 °
V ×2 at 0.0239 0.4508 0.1726; neighbours 6 O at 1.96–2.05 Å, 1 Cr at 2.69 Å, 1 V at 2.87 Å
V ×2 at 0.2257 0.0508 0.5750; neighbours 6 O at 1.96–2.07 Å, 1 Cr at 2.71 Å
Cr ×2 at 0.5217 0.4575 0.6756; neighbours 6 O at 1.96–2.02 Å, 1 V at 2.71 Å
Cr ×2 at 0.7289 0.0411 0.0768; neighbours 6 O at 1.96–2.02 Å, 1 V at 2.69 Å
O ×2 at 0.9732 0.2448 0.0284; neighbours 2 Cr at 1.96–2.01 Å, 2 V at 1.96–2.05 Å
O ×2 at 0.4711 0.2545 0.5281; neighbours 2 V at 1.96–2.07 Å, 2 Cr at 1.97–2.02 Å
O ×2 at 0.9271 0.2524 0.3740; neighbours 3 V at 1.97–2.05 Å, 1 Cr at 2.01 Å
O ×2 at 0.5265 0.7505 0.7787; neighbours 2 Cr at 1.97–2.02 Å, 2 V at 1.97–2.05 Å
O ×2 at 0.0297 0.7491 0.2772; neighbours 2 Cr at 1.96–2.02 Å, 2 V at 1.97–2.05 Å
O ×2 at 0.4325 0.2482 0.8763; neighbours 3 Cr at 1.97–2.01 Å, 1 V at 2.05 Å
Volume 48.9 Å³ per formula unit, formation energy -283 kcal/mol